# Crystal structures (computed, machine-learned potential, ±0.05 eV/atom)

### Na2CoP2O7
Space group P1 (No. 1), 48 atoms in the conventional cell
Cell: a = 6.458 Å, b = 9.423 Å, c = 10.862 Å, α = 64.70 °, β = 85.80 °, γ = 73.31 °
Na ×1; neighbours 8 O at 2.29–2.92 Å
Na ×1; neighbours 4 O at 2.25–2.37 Å
Na ×1; neighbours 6 O at 2.27–2.82 Å
Na ×1; neighbours 6 O at 2.23–2.64 Å
Na ×1; neighbours 5 O at 2.23–2.44 Å
Na ×1; neighbours 6 O at 2.26–2.65 Å
Na ×1; neighbours 5 O at 2.24–3.03 Å
Na ×1; neighbours 7 O at 2.26–3.01 Å
Co ×1; neighbours 6 O at 2.02–2.30 Å
Co ×1; neighbours 6 O at 2.00–2.30 Å
Co ×1; neighbours 6 O at 2.06–2.17 Å
Co ×1; neighbours 6 O at 2.08–2.14 Å
P ×1; neighbours 4 O at 1.51–1.61 Å
P ×1; neighbours 4 O at 1.51–1.59 Å
P ×1; neighbours 4 O at 1.50–1.66 Å
P ×1; neighbours 4 O at 1.50–1.59 Å
P ×1; neighbours 4 O at 1.51–1.63 Å
P ×1; neighbours 4 O at 1.50–1.65 Å
P ×1; neighbours 4 O at 1.50–1.59 Å
P ×1; neighbours 4 O at 1.51–1.62 Å
O ×1; neighbours 1 P at 1.51 Å, 1 Co at 2.03 Å, 2 Na at 2.26–2.84 Å
O ×1; neighbours 1 P at 1.52 Å, 1 Co at 2.12 Å, 2 Na at 2.39–2.59 Å
O ×1; neighbours 2 P at 1.62–1.66 Å, 2 Na at 2.25–3.03 Å
O ×1; neighbours 1 P at 1.52 Å, 1 Co at 2.14 Å, 2 Na at 2.23–2.51 Å
O ×1; neighbours 1 P at 1.51 Å, 1 Co at 2.06 Å, 1 Na at 2.65 Å
O ×1; neighbours 1 P at 1.52 Å, 1 Co at 2.05 Å, 2 Na at 2.39–2.44 Å
O ×1; neighbours 1 P at 1.51 Å, 1 Co at 2.09 Å, 1 Na at 2.30 Å
O ×1; neighbours 1 P at 1.54 Å, 1 Co at 2.30 Å, 3 Na at 2.35–2.49 Å
O ×1; neighbours 1 P at 1.50 Å, 3 Na at 2.32–2.44 Å
O ×1; neighbours 2 P at 1.59 Å
O ×1; neighbours 1 P at 1.51 Å, 1 Co at 2.17 Å, 3 Na at 2.44–3.01 Å
O ×1; neighbours 1 P at 1.51 Å, 1 Co at 2.05 Å, 2 Na at 2.57–2.65 Å
O ×1; neighbours 1 P at 1.53 Å, 2 Co at 2.13–2.15 Å, 1 Na at 2.92 Å
O ×1; neighbours 1 P at 1.50 Å, 1 Co at 2.10 Å, 1 Na at 2.26 Å
O ×1; neighbours 1 P at 1.50 Å, 3 Na at 2.32–2.46 Å
O ×1; neighbours 1 P at 1.51 Å, 1 Co at 2.08 Å, 2 Na at 2.64–2.82 Å
O ×1; neighbours 1 P at 1.51 Å, 1 Co at 2.04 Å, 2 Na at 2.29–2.55 Å
O ×1; neighbours 1 P at 1.53 Å, 1 Co at 2.30 Å, 3 Na at 2.34–2.52 Å
O ×1; neighbours 1 P at 1.51 Å, 1 Co at 2.14 Å, 2 Na at 2.29–2.72 Å
O ×1; neighbours 1 P at 1.50 Å, 1 Co at 2.10 Å, 1 Na at 2.27 Å
O ×1; neighbours 1 P at 1.53 Å, 2 Co at 2.11–2.14 Å
O ×1; neighbours 2 P at 1.63–1.65 Å, 1 Na at 2.23 Å
O ×1; neighbours 1 P at 1.51 Å, 1 Co at 2.00 Å, 1 Na at 2.24 Å
O ×1; neighbours 1 P at 1.51 Å, 1 Co at 2.03 Å, 2 Na at 2.46–2.79 Å
O ×1; neighbours 1 P at 1.51 Å, 1 Co at 2.02 Å, 1 Na at 2.25 Å
O ×1; neighbours 1 P at 1.53 Å, 1 Co at 2.11 Å, 2 Na at 2.27–2.43 Å
O ×1; neighbours 2 P at 1.59–1.61 Å
O ×1; neighbours 1 P at 1.51 Å, 1 Co at 2.05 Å, 2 Na at 2.43–2.45 Å
Volume 142.9 Å³ per formula unit, formation energy −2.381 eV/atom

### Co12Ge4C
Space group P4/mmm (No. 123), 17 atoms in the conventional cell
Cell: a = 3.653 Å, c = 14.010 Å
Co ×2; neighbours 1 C at 1.85 Å, 8 Co at 2.52–2.60 Å, 4 Ge at 2.58 Å
Co ×2; neighbours 9 Co at 2.50–3.41 Å, 4 Ge at 2.58 Å
Co ×2; neighbours 2 C at 1.83 Å, 8 Co at 2.58–2.60 Å, 4 Ge at 2.66 Å
Co ×4; neighbours 4 Ge at 2.46–2.49 Å, 9 Co at 2.50–3.41 Å
Co ×2; neighbours 10 Co at 2.50–3.41 Å, 4 Ge at 2.51 Å
Ge ×2; neighbours 12 Co at 2.46–2.66 Å
Ge ×2; neighbours 12 Co at 2.49–2.58 Å
C ×1; neighbours 6 Co at 1.83–1.85 Å
Volume 186.9 Å³ per formula unit, formation energy −0.056 eV/atom

### NiH20N2S2O14
Space group P2_1/c (No. 14), 78 atoms in the conventional cell
Cell: a = 6.245 Å, b = 12.255 Å, c = 9.032 Å, β = 106.92 °
Ni ×2; neighbours 6 O at 2.03–2.06 Å
H ×4; neighbours 1 O at 0.98 Å
H ×4; neighbours 1 O at 0.98 Å
H ×4; neighbours 1 O at 0.98 Å
H ×4; neighbours 1 O at 0.98 Å
H ×4; neighbours 1 O at 0.97 Å
H ×4; neighbours 1 O at 0.98 Å
H ×4; neighbours 1 N at 1.03 Å
H ×4; neighbours 1 N at 1.03 Å
H ×4; neighbours 1 N at 1.02 Å
H ×4; neighbours 1 N at 1.02 Å
S ×4; neighbours 4 O at 1.46–1.49 Å
N ×4; neighbours 4 H at 1.02 Å
O ×4; neighbours 2 H at 0.98 Å, 1 Ni at 2.03 Å
O ×4; neighbours 2 H at 0.98 Å, 1 Ni at 2.06 Å
O ×4; neighbours 2 H at 0.97 Å, 1 Ni at 2.06 Å
O ×4; neighbours 1 S at 1.48 Å
O ×4; neighbours 1 S at 1.48 Å
O ×4; neighbours 1 S at 1.46 Å
O ×4; neighbours 1 S at 1.49 Å
Volume 330.7 Å³ per formula unit, formation energy −1.126 eV/atom